# Relaxed crystal structures (calculated, ±0.04 eV/atom)

KNa3Al4Si4O16
Space group P1 (No. 1), 56 atoms in the conventional cell
Cell: a = 8.366 Å, b = 9.847 Å, c = 9.944 Å, α = 61.17 °, β = 89.72 °, γ = 89.69 °
K ×1 at 0.0173 0.9990 0.0157; neighbours 11 O at 2.84–3.52 Å
K ×1 at 0.5179 0.0179 0.9940; neighbours 11 O at 2.78–3.54 Å
Na ×1 at 0.5155 0.5623 0.9845; neighbours 7 O at 2.29–3.00 Å
Na ×1 at 0.5089 0.4354 0.5573; neighbours 8 O at 2.39–2.92 Å
Na ×1 at 0.5011 0.9943 0.4349; neighbours 7 O at 2.34–3.03 Å
Na ×1 at 0.0176 0.9988 0.5556; neighbours 6 O at 2.38–2.78 Å
Na ×1 at 0.0020 0.5677 0.4546; neighbours 7 O at 2.38–2.95 Å
Na ×1 at 0.0114 0.4414 0.9979; neighbours 7 O at 2.38–2.91 Å
Al ×1 at 0.3196 0.2428 0.0958; neighbours 4 O at 1.71–1.76 Å
Al ×1 at 0.8188 0.3459 0.3357; neighbours 4 O at 1.74 Å
Al ×1 at 0.8121 0.9081 0.3393; neighbours 4 O at 1.71–1.76 Å
Al ×1 at 0.1990 0.9043 0.3392; neighbours 4 O at 1.73–1.79 Å
Al ×1 at 0.3236 0.0944 0.6633; neighbours 4 O at 1.74 Å
Al ×1 at 0.3164 0.6553 0.6671; neighbours 4 O at 1.71–1.76 Å
Al ×1 at 0.8182 0.7600 0.9022; neighbours 4 O at 1.73–1.75 Å
Al ×1 at 0.8271 0.3234 0.7611; neighbours 4 O at 1.74 Å
Si ×1 at 0.3214 0.6696 0.2378; neighbours 4 O at 1.59–1.63 Å
Si ×1 at 0.6824 0.6727 0.2343; neighbours 4 O at 1.60–1.65 Å
Si ×1 at 0.6986 0.2439 0.0989; neighbours 4 O at 1.61 Å
Si ×1 at 0.1981 0.3463 0.3357; neighbours 4 O at 1.60–1.66 Å
Si ×1 at 0.6994 0.0950 0.6566; neighbours 4 O at 1.61 Å
Si ×1 at 0.7016 0.6516 0.6658; neighbours 4 O at 1.61 Å
Si ×1 at 0.1976 0.7557 0.9071; neighbours 4 O at 1.60–1.65 Å
Si ×1 at 0.1920 0.3281 0.7601; neighbours 4 O at 1.61 Å
O ×1 at 0.3102 0.7241 0.0554; neighbours 2 Si at 1.63–1.65 Å, 1 Na at 2.65 Å, 2 K at 3.18–3.52 Å
O ×1 at 0.6887 0.7192 0.0551; neighbours 1 Si at 1.61 Å, 1 Al at 1.75 Å, 1 Na at 2.46 Å, 1 K at 3.05 Å
O ×1 at 0.5000 0.7153 0.2665; neighbours 2 Si at 1.63–1.65 Å, 1 Na at 2.88 Å, 1 K at 2.91 Å
O ×1 at 0.5178 0.3062 0.0441; neighbours 1 Si at 1.62 Å, 1 Al at 1.76 Å, 1 Na at 2.29 Å, 1 K at 3.11 Å
O ×1 at 0.7841 0.3489 0.1622; neighbours 1 Si at 1.62 Å, 1 Al at 1.74 Å, 2 Na at 2.38–3.00 Å
O ×1 at 0.2314 0.3487 0.1758; neighbours 1 Si at 1.60 Å, 1 Al at 1.75 Å, 1 Na at 2.41 Å
O ×1 at 0.7058 0.4900 0.3472; neighbours 1 Si at 1.61 Å, 1 Al at 1.75 Å, 2 Na at 2.50–2.95 Å
O ×1 at 0.3108 0.4817 0.3406; neighbours 2 Si at 1.63–1.66 Å, 1 Na at 2.58 Å
O ×1 at 0.0165 0.3946 0.3457; neighbours 1 Si at 1.61 Å, 1 Al at 1.74 Å, 1 Na at 2.42 Å
O ×1 at 0.6864 0.0630 0.2256; neighbours 1 Si at 1.61 Å, 1 Al at 1.74 Å, 1 Na at 2.41 Å, 1 K at 2.92 Å
O ×1 at 0.3232 0.0455 0.2073; neighbours 2 Al at 1.71 Å, 1 Na at 2.55 Å, 2 K at 2.78–3.36 Å
O ×1 at 0.2437 0.1805 0.4790; neighbours 1 Si at 1.61 Å, 1 Al at 1.74 Å, 2 Na at 2.46–2.99 Å
O ×1 at 0.7750 0.1633 0.4866; neighbours 1 Si at 1.61 Å, 1 Al at 1.74 Å, 2 Na at 2.47–3.03 Å
O ×1 at 0.0047 0.9668 0.3335; neighbours 2 Al at 1.71–1.73 Å, 1 Na at 2.38 Å, 1 K at 3.02 Å
O ×1 at 0.6876 0.2277 0.7084; neighbours 1 Si at 1.62 Å, 1 Al at 1.74 Å, 1 Na at 2.39 Å, 1 K at 2.95 Å
O ×1 at 0.8075 0.7751 0.2685; neighbours 1 Si at 1.60 Å, 1 Al at 1.76 Å, 1 Na at 2.57 Å, 1 K at 2.99 Å
O ×1 at 0.3300 0.2288 0.7302; neighbours 1 Si at 1.62 Å, 1 Al at 1.75 Å, 1 Na at 2.44 Å, 1 K at 2.90 Å
O ×1 at 0.1892 0.7546 0.2861; neighbours 1 Si at 1.59 Å, 1 Al at 1.79 Å, 1 Na at 2.38 Å, 1 K at 2.98 Å
O ×1 at 0.5190 0.0335 0.6593; neighbours 1 Si at 1.62 Å, 1 Al at 1.75 Å, 1 Na at 2.45 Å, 1 K at 3.26 Å
O ×1 at 0.2741 0.8372 0.5219; neighbours 2 Al at 1.71–1.73 Å, 2 Na at 2.34–2.78 Å
O ×1 at 0.7317 0.8227 0.5239; neighbours 1 Si at 1.61 Å, 1 Al at 1.74 Å, 1 Na at 2.43 Å
O ×1 at 0.8150 0.9568 0.7746; neighbours 1 Si at 1.62 Å, 1 Al at 1.73 Å, 1 Na at 2.62 Å, 2 K at 3.13–3.54 Å
O ×1 at 0.2046 0.9382 0.7867; neighbours 1 Si at 1.61 Å, 1 Al at 1.75 Å, 1 Na at 2.60 Å, 1 K at 3.04 Å
O ×1 at 0.5167 0.6028 0.6735; neighbours 1 Si at 1.61 Å, 1 Al at 1.74 Å, 2 Na at 2.43–2.92 Å
O ×1 at 0.8068 0.5231 0.6464; neighbours 1 Si at 1.62 Å, 1 Al at 1.74 Å, 2 Na at 2.38–2.92 Å
O ×1 at 0.2157 0.5114 0.6450; neighbours 1 Si at 1.62 Å, 1 Al at 1.76 Å, 2 Na at 2.47–2.82 Å
O ×1 at 0.7493 0.6465 0.8259; neighbours 1 Si at 1.62 Å, 1 Al at 1.73 Å, 2 Na at 2.39–2.91 Å
O ×1 at 0.2714 0.6462 0.8443; neighbours 1 Si at 1.60 Å, 1 Al at 1.76 Å, 2 Na at 2.39–2.86 Å
O ×1 at 0.0155 0.7077 0.9637; neighbours 1 Si at 1.61 Å, 1 Al at 1.75 Å, 1 Na at 2.48 Å, 1 K at 3.15 Å
O ×1 at 0.0189 0.2762 0.7294; neighbours 1 Si at 1.62 Å, 1 Al at 1.74 Å, 1 K at 2.84 Å, 1 Na at 2.86 Å
O ×1 at 0.1984 0.2913 0.9365; neighbours 1 Si at 1.61 Å, 1 Al at 1.75 Å, 1 Na at 2.42 Å, 1 K at 3.01 Å
O ×1 at 0.8064 0.2589 0.9565; neighbours 1 Si at 1.62 Å, 1 Al at 1.74 Å, 1 Na at 2.66 Å, 2 K at 2.92–3.29 Å
Volume 358.8 Å³ per formula unit, formation energy -3.131 eV/atom

Ba2ZrWO6
Space group Fm-3m (No. 225), 40 atoms in the conventional cell
Cell: a = 8.213 Å
Ba ×8 at 0.7500 0.2500 0.2500; neighbours 12 O at 2.90 Å
Zr ×4 at 0.5000 0.0000 0.5000; neighbours 6 O at 2.10 Å
W ×4 at 0.0000 0.0000 0.5000; neighbours 6 O at 2.00 Å
O ×24 at 0.0000 0.0000 0.7441; neighbours 1 W at 2.00 Å, 1 Zr at 2.10 Å, 4 Ba at 2.90 Å
Volume 138.5 Å³ per formula unit, formation energy -3.117 eV/atom
Same arrangement of atoms: Rb2HgInI6, Cs2AgYF6, Pb2ScNbO6, Rb2AgMoBr6

Np3S5
Space group Pnma (No. 62), 32 atoms in the conventional cell
Cell: a = 11.701 Å, b = 8.001 Å, c = 7.369 Å
Np ×8 at 0.3231 0.0007 0.5252; neighbours 8 S at 2.82–3.00 Å
Np ×4 at 0.4932 0.2500 0.0698; neighbours 8 S at 2.66–3.67 Å
S ×4 at 0.3125 0.2500 0.8295; neighbours 5 Np at 2.76–3.00 Å
S ×4 at 0.4994 0.2500 0.4580; neighbours 5 Np at 2.86–2.91 Å
S ×8 at 0.4020 0.5409 0.1664; neighbours 4 Np at 2.66–2.85 Å
S ×4 at 0.2165 0.2500 0.3041; neighbours 6 Np at 2.77–3.67 Å
Volume 172.5 Å³ per formula unit, formation energy -1.995 eV/atom

Na7Cu7O13
Space group P1 (No. 1), 27 atoms in the conventional cell
Cell: a = 6.688 Å, b = 6.694 Å, c = 7.548 Å, α = 100.00 °, β = 99.99 °, γ = 102.53 °
Na ×1 at 0.7821 0.2860 0.4253; neighbours 6 O at 2.34–2.42 Å
Na ×1 at 0.6714 0.1491 0.7278; neighbours 5 O at 2.25–2.37 Å
Na ×1 at 0.9279 0.4319 0.1469; neighbours 6 O at 2.28–2.43 Å
Na ×1 at 0.0701 0.5717 0.8603; neighbours 6 O at 2.33–2.42 Å
Na ×1 at 0.2084 0.6971 0.5745; neighbours 5 O at 2.28–2.36 Å
Na ×1 at 0.3620 0.8534 0.2716; neighbours 5 O at 2.26–2.37 Å
Na ×1 at 0.4987 0.0005 0.9978; neighbours 6 O at 2.33–2.41 Å
Cu ×1 at 0.1419 0.1478 0.7190; neighbours 3 O at 1.79–1.88 Å
Cu ×1 at 0.2809 0.2916 0.4263; neighbours 3 O at 1.79–1.89 Å
Cu ×1 at 0.4249 0.4247 0.1405; neighbours 4 O at 1.82–1.85 Å
Cu ×1 at 0.5675 0.5691 0.8531; neighbours 4 O at 1.82–1.85 Å
Cu ×1 at 0.7111 0.7140 0.5699; neighbours 4 O at 1.83 Å
Cu ×1 at 0.8552 0.8589 0.2866; neighbours 4 O at 1.82–1.85 Å
Cu ×1 at 0.0064 0.0021 0.0029; neighbours 4 O at 1.81–1.85 Å
O ×1 at 0.4303 0.2027 0.2550; neighbours 2 Cu at 1.85 Å, 3 Na at 2.31–2.37 Å
O ×1 at 0.0078 0.7823 0.1193; neighbours 2 Cu at 1.83 Å, 3 Na at 2.34 Å
O ×1 at 0.8536 0.0776 0.1729; neighbours 2 Cu at 1.82–1.84 Å, 3 Na at 2.34–2.41 Å
O ×1 at 0.2834 0.5193 0.3094; neighbours 2 Cu at 1.82–1.89 Å, 3 Na at 2.26–2.37 Å
O ×1 at 0.4247 0.6466 0.0263; neighbours 2 Cu at 1.82–1.84 Å, 3 Na at 2.27–2.38 Å
O ×1 at 0.1395 0.3560 0.5999; neighbours 2 Cu at 1.79 Å, 3 Na at 2.28–2.42 Å
O ×1 at 0.7145 0.4908 0.6809; neighbours 2 Cu at 1.83 Å, 3 Na at 2.34–2.42 Å
O ×1 at 0.5715 0.3473 0.9649; neighbours 2 Cu at 1.83 Å, 3 Na at 2.32–2.43 Å
O ×1 at 0.8653 0.6413 0.4024; neighbours 2 Cu at 1.83 Å, 3 Na at 2.34–2.37 Å
O ×1 at 0.1494 0.9183 0.8260; neighbours 2 Cu at 1.85 Å, 3 Na at 2.34–2.36 Å
O ×1 at 0.9992 0.2284 0.9028; neighbours 2 Cu at 1.81–1.88 Å, 3 Na at 2.25–2.33 Å
O ×1 at 0.7046 0.9363 0.4587; neighbours 2 Cu at 1.84 Å, 3 Na at 2.34–2.37 Å
O ×1 at 0.5608 0.7916 0.7390; neighbours 2 Cu at 1.83–1.85 Å, 3 Na at 2.35–2.37 Å
Volume 317.0 Å³ per formula unit, formation energy -1.126 eV/atom